Crystal structures (computed, ±3 kJ/mol per atom)

Sr2MgVO4
Space group P4/mmm (No. 123), 8 atoms in the conventional cell
Cell: a = 3.950 Å, c = 7.005 Å
Sr ×2 at 0.0000 0.0000 0.2668; neighbours 8 O at 2.56–2.72 Å
Mg ×1 at 0.5000 0.5000 0.5000; neighbours 4 O at 1.98 Å
V ×1 at 0.5000 0.5000 0.0000; neighbours 4 O at 1.98 Å
O ×2 at 0.5000 0.0000 0.5000; neighbours 2 Mg at 1.98 Å, 4 Sr at 2.56 Å
O ×2 at 0.0000 0.5000 0.0000; neighbours 2 V at 1.98 Å, 4 Sr at 2.72 Å
Volume 109.3 Å³ per formula unit, formation energy -2059 kJ/mol

Sr3MgV2O7
Space group Pmm2 (No. 25), 13 atoms in the conventional cell
Cell: a = 3.730 Å, b = 3.931 Å, c = 11.752 Å
Sr ×1 at 0.5000 0.5000 0.3661; neighbours 9 O at 2.58–2.73 Å
Sr ×1 at 0.0000 0.0000 0.5899; neighbours 9 O at 2.28–3.28 Å
Sr ×1 at 0.5000 0.5000 0.0698; neighbours 8 O at 2.53–2.75 Å
Mg ×1 at 0.0000 0.0000 0.8686; neighbours 5 O at 1.90–2.11 Å
V ×1 at 0.5000 0.5000 0.7545; neighbours 5 O at 1.90–2.00 Å
V ×1 at 0.0000 0.0000 0.2168; neighbours 6 O at 1.87–2.19 Å
O ×1 at 0.5000 0.0000 0.7843; neighbours 2 V at 2.00 Å, 2 Mg at 2.11 Å, 2 Sr at 2.95 Å
O ×1 at 0.0000 0.5000 0.8133; neighbours 2 V at 1.99 Å, 2 Mg at 2.07 Å, 2 Sr at 3.28 Å
O ×1 at 0.0000 0.5000 0.2150; neighbours 2 V at 1.97 Å, 4 Sr at 2.53–2.58 Å
O ×1 at 0.5000 0.0000 0.2146; neighbours 2 V at 1.87 Å, 4 Sr at 2.60–2.65 Å
O ×1 at 0.5000 0.5000 0.5932; neighbours 1 V at 1.90 Å, 5 Sr at 2.67–2.71 Å
O ×1 at 0.0000 0.0000 0.0306; neighbours 1 Mg at 1.90 Å, 1 V at 2.19 Å, 4 Sr at 2.75 Å
O ×1 at 0.0000 0.0000 0.3958; neighbours 1 V at 2.10 Å, 5 Sr at 2.28–2.73 Å
Volume 172.3 Å³ per formula unit, formation energy -3595 kJ/mol

Sr3MgV2O8
Space group Cm (No. 8), 28 atoms in the conventional cell
Cell: a = 11.987 Å, b = 5.727 Å, c = 8.319 Å, β = 133.97 °
Sr ×2 at 0.7358 0.5000 0.8717; neighbours 7 O at 2.34–3.23 Å
Sr ×2 at 0.2785 0.5000 0.1841; neighbours 7 O at 2.39–3.09 Å
Sr ×2 at 0.9050 0.0000 0.8325; neighbours 8 O at 2.41–3.04 Å
Mg ×2 at 0.6390 0.5000 0.3481; neighbours 4 O at 1.91–2.02 Å
V ×2 at 0.4597 0.0000 0.6538; neighbours 5 O at 1.80–2.11 Å
V ×2 at 0.5651 0.0000 0.3617; neighbours 4 O at 1.72–1.85 Å
O ×2 at 0.3060 0.0000 0.3490; neighbours 1 V at 1.83 Å, 1 Mg at 2.00 Å, 2 Sr at 3.09 Å
O ×4 at 0.5700 0.2369 0.8491; neighbours 1 V at 1.80 Å, 3 Sr at 2.40–2.49 Å
O ×2 at 0.6187 0.0000 0.6206; neighbours 2 V at 1.77–2.11 Å, 3 Sr at 2.55–3.23 Å
O ×4 at 0.4650 0.7361 0.1864; neighbours 1 V at 1.85 Å, 1 Mg at 2.02 Å, 3 Sr at 2.59–2.84 Å
O ×2 at 0.2356 0.5000 0.4251; neighbours 1 V at 1.72 Å, 2 Sr at 2.39–2.46 Å
O ×2 at 0.8030 0.5000 0.6664; neighbours 1 Mg at 1.91 Å, 1 V at 1.95 Å, 3 Sr at 2.34–3.04 Å
Volume 205.5 Å³ per formula unit, formation energy -3844 kJ/mol

SrMg14VO16
Space group P4/mmm (No. 123), 32 atoms in the conventional cell
Cell: a = 8.534 Å, c = 4.322 Å
Sr ×1 at 0.0000 0.0000 0.0000; neighbours 6 O at 2.16–2.32 Å
Mg ×2 at 0.5000 0.0000 0.0000; neighbours 6 O at 1.95–2.16 Å
Mg ×4 at 0.5000 0.7501 0.5000; neighbours 6 O at 2.13–2.16 Å
Mg ×4 at 0.0000 0.7403 0.5000; neighbours 6 O at 2.05–2.22 Å
Mg ×4 at 0.7450 0.7450 0.0000; neighbours 6 O at 2.09–2.18 Å
V ×1 at 0.5000 0.5000 0.0000; neighbours 6 O at 2.13–2.16 Å
O ×4 at 0.7501 0.5000 0.0000; neighbours 5 Mg at 2.09–2.16 Å, 1 V at 2.13 Å
O ×4 at 0.7287 0.0000 0.0000; neighbours 5 Mg at 1.95–2.18 Å, 1 Sr at 2.32 Å
O ×4 at 0.7494 0.7494 0.5000; neighbours 6 Mg at 2.13–2.16 Å
O ×1 at 0.5000 0.5000 0.5000; neighbours 4 Mg at 2.13 Å, 2 V at 2.16 Å
O ×2 at 0.5000 0.0000 0.5000; neighbours 6 Mg at 2.05–2.16 Å
O ×1 at 0.0000 0.0000 0.5000; neighbours 2 Sr at 2.16 Å, 4 Mg at 2.22 Å
Volume 314.7 Å³ per formula unit, formation energy -9132 kJ/mol

Sr2MgVO4
Space group I4mm (No. 107), 16 atoms in the conventional cell
Cell: a = 3.854 Å, c = 21.595 Å
Sr ×2 at 0.5000 0.5000 0.8063; neighbours 5 O at 2.35–2.73 Å
Sr ×2 at 0.0000 0.0000 0.6940; neighbours 5 O at 2.35–2.73 Å
Mg ×2 at 0.0000 0.0000 0.5003; neighbours 4 O at 1.93 Å
V ×2 at 0.0000 0.0000 0.9996; neighbours 4 O at 1.93 Å
O ×2 at 0.5000 0.5000 0.6973; neighbours 5 Sr at 2.35–2.73 Å
O ×2 at 0.0000 0.0000 0.8030; neighbours 5 Sr at 2.35–2.73 Å
O ×4 at 0.0000 0.5000 0.9998; neighbours 2 V at 1.93 Å, 2 Mg at 1.93 Å
Volume 160.4 Å³ per formula unit, formation energy -1801 kJ/mol

Sr4MgV3O10
Space group P1 (No. 1), 18 atoms in the conventional cell
Cell: a = 3.819 Å, b = 3.865 Å, c = 18.027 Å, α = 95.66 °, β = 95.50 °, γ = 90.00 °
Sr ×1 at 0.7058 0.7060 0.4145; neighbours 9 O at 2.47–2.72 Å
Sr ×1 at 0.2734 0.2741 0.5619; neighbours 9 O at 2.46–2.72 Å
Sr ×1 at 0.6155 0.6142 0.2153; neighbours 8 O at 2.52–2.76 Å
Sr ×1 at 0.3622 0.3643 0.7581; neighbours 8 O at 2.58–2.72 Å
Mg ×1 at 0.5274 0.5243 0.0185; neighbours 4 O at 2.01 Å
V ×1 at 0.8188 0.8202 0.6620; neighbours 6 O at 1.85–1.95 Å
V ×1 at 0.1605 0.1600 0.3148; neighbours 6 O at 1.91–2.28 Å
V ×1 at 0.0569 0.0545 0.0844; neighbours 5 O at 1.83–2.01 Å
O ×1 at 0.7692 0.7700 0.5527; neighbours 1 V at 1.95 Å, 5 Sr at 2.47–2.72 Å
O ×1 at 0.2100 0.2103 0.4239; neighbours 1 V at 1.95 Å, 5 Sr at 2.46–2.72 Å
O ×1 at 0.8184 0.3198 0.6611; neighbours 2 V at 1.93 Å, 4 Sr at 2.58–2.60 Å
O ×1 at 0.3184 0.8197 0.6609; neighbours 2 V at 1.91 Å, 4 Sr at 2.60–2.62 Å
O ×1 at 0.1574 0.6567 0.3078; neighbours 2 V at 1.94 Å, 4 Sr at 2.52–2.70 Å
O ×1 at 0.6571 0.1564 0.3072; neighbours 2 V at 1.91 Å, 4 Sr at 2.53–2.72 Å
O ×1 at 0.8661 0.8682 0.7657; neighbours 1 V at 1.85 Å, 4 Sr at 2.72 Å
O ×1 at 0.5412 0.0385 0.0496; neighbours 2 V at 2.01 Å, 2 Mg at 2.01 Å
O ×1 at 0.1029 0.1013 0.1870; neighbours 2 V at 1.83–2.28 Å, 4 Sr at 2.76 Å
O ×1 at 0.0434 0.5406 0.0542; neighbours 2 V at 2.01 Å, 2 Mg at 2.01 Å
Volume 263.5 Å³ per formula unit, formation energy -4901 kJ/mol